Coordination of Co by N alone, 270 crystal sites (computed)

neighbours  share
2           6%
3           11%
4           33%
5           10%
6           39%


Coordination of Co by O alone, 9930 crystal sites

neighbours  share
6           78%
4           15%
5           6%
other       1%